# Crystal structures (calculated, from a machine-learned potential, ±0.7 kcal/mol per atom)

### Li2Cr3FeO8
Space group C2/m (No. 12), 28 atoms in the conventional cell
Cell: a = 10.006 Å, b = 5.771 Å, c = 5.848 Å, β = 125.23 °
Li ×4; neighbours 4 O at 1.94–1.97 Å
Cr ×4; neighbours 6 O at 1.90–1.96 Å
Cr ×2; neighbours 6 O at 1.96 Å
Fe ×2; neighbours 6 O at 2.00–2.03 Å
O ×4; neighbours 3 Cr at 1.96 Å, 1 Li at 1.96 Å
O ×8; neighbours 2 Cr at 1.90–1.96 Å, 1 Li at 1.94 Å, 1 Fe at 2.00 Å
O ×4; neighbours 2 Cr at 1.92 Å, 1 Li at 1.97 Å, 1 Fe at 2.03 Å
Volume 137.9 Å³ per formula unit, formation energy -679 kcal/mol

---

### Li2Cr3FeO8
Space group C2/m (No. 12), 28 atoms in the conventional cell
Cell: a = 10.122 Å, b = 5.724 Å, c = 5.805 Å, β = 124.18 °
Li ×2; neighbours 6 O at 2.11–2.21 Å
Li ×2; neighbours 6 O at 2.09–2.17 Å
Cr ×4; neighbours 6 O at 1.90–1.92 Å
Cr ×2; neighbours 6 O at 1.98–2.00 Å
Fe ×2; neighbours 6 O at 2.00–2.04 Å
O ×4; neighbours 3 Cr at 1.92–2.00 Å, 1 Li at 2.21 Å
O ×8; neighbours 2 Cr at 1.92–1.98 Å, 1 Fe at 2.00 Å, 2 Li at 2.09–2.11 Å
O ×4; neighbours 2 Cr at 1.90 Å, 1 Fe at 2.04 Å, 1 Li at 2.17 Å
Volume 139.1 Å³ per formula unit, formation energy -658 kcal/mol

* * *

# Crystal structures (±3 kJ/mol per atom)

Li2CrFeO4
Space group I-4m2 (No. 119), 16 atoms in the conventional cell
Cell: a = 4.002 Å, c = 8.582 Å
Li ×2 at 0.5000 0.0000 0.2500; neighbours 6 O at 2.00–2.31 Å
Li ×2 at 0.0000 0.0000 0.5000; neighbours 6 O at 2.01–2.27 Å
Cr ×2 at 0.0000 0.5000 0.2500; neighbours 6 O at 1.98–2.00 Å
Fe ×2 at 0.0000 0.0000 0.0000; neighbours 6 O at 2.01 Å
O ×4 at 0.0000 0.5000 0.0196; neighbours 1 Cr at 1.98 Å, 3 Li at 2.01–2.31 Å, 2 Fe at 2.01 Å
O ×4 at 0.0000 0.0000 0.2351; neighbours 3 Li at 2.00–2.27 Å, 2 Cr at 2.00 Å, 1 Fe at 2.02 Å
Volume 68.7 Å³ per formula unit, formation energy −1677 kJ/mol
Same arrangement of atoms: Ag2BiSnS4, Li2CoFeO4, Li2CoSnO4, Li2MgZrO4

Li2CrFe3O8
Space group Cmc2_1 (No. 36), 56 atoms in the conventional cell
Cell: a = 5.869 Å, b = 10.129 Å, c = 9.355 Å
Li ×4 at 0.5000 0.1754 0.4025; neighbours 4 O at 1.90–1.98 Å
Li ×4 at 0.5000 0.4816 0.4869; neighbours 4 O at 1.79–2.18 Å
Cr ×4 at 0.5000 0.1785 0.9947; neighbours 6 O at 1.66–2.17 Å
Fe ×8 at 0.2732 0.0690 0.7217; neighbours 6 O at 1.90–2.35 Å, 1 Fe at 2.66 Å
Fe ×4 at 0.5000 0.3201 0.7135; neighbours 6 O at 1.92–2.11 Å
O ×8 at 0.2607 0.0907 0.0912; neighbours 1 Cr at 1.89 Å, 1 Li at 1.96 Å, 2 Fe at 2.03–2.11 Å
O ×4 at 0.5000 0.0088 0.8522; neighbours 2 Fe at 1.91 Å, 1 Li at 1.92 Å, 1 Cr at 2.17 Å
O ×4 at 0.5000 0.1591 0.6044; neighbours 1 Li at 1.90 Å, 3 Fe at 1.92–1.95 Å
O ×4 at 0.5000 0.4958 0.7975; neighbours 1 Li at 1.79 Å, 3 Fe at 1.90–1.95 Å
O ×8 at 0.2824 0.2307 0.8476; neighbours 1 Cr at 1.95 Å, 1 Li at 1.98 Å, 2 Fe at 2.01 Å
O ×4 at 0.5000 0.6785 0.5809; neighbours 1 Cr at 1.66 Å, 1 Li at 2.18 Å, 2 Fe at 2.35 Å
Volume 139.0 Å³ per formula unit, formation energy −2424 kJ/mol

Li4Cr5FeO12
Space group C2 (No. 5), 44 atoms in the conventional cell
Cell: a = 5.021 Å, b = 8.748 Å, c = 10.315 Å, β = 99.75 °
Li ×4 at 0.2394 0.1666 0.2176; neighbours 4 O at 1.87–2.02 Å
Li ×4 at 0.7391 0.3319 0.2175; neighbours 4 O at 1.87–2.03 Å
Cr ×2 at 0.0000 0.1655 0.5000; neighbours 6 O at 1.95–1.98 Å
Cr ×2 at 0.5000 0.1628 0.0000; neighbours 6 O at 1.96–2.00 Å
Cr ×2 at 0.0000 0.3359 0.0000; neighbours 6 O at 1.96–2.00 Å
Cr ×2 at 0.5000 0.3331 0.5000; neighbours 6 O at 1.92–1.96 Å
Cr ×2 at 0.0000 0.4986 0.5000; neighbours 6 O at 1.87–1.95 Å
Fe ×2 at 0.0000 0.9994 0.0000; neighbours 6 O at 1.96–2.04 Å
O ×4 at 0.1277 0.1740 0.8946; neighbours 2 Cr at 1.96–2.00 Å, 2 Li at 1.99–2.00 Å, 1 Fe at 2.04 Å
O ×4 at 0.1983 0.3330 0.5985; neighbours 1 Li at 1.87 Å, 3 Cr at 1.94–1.96 Å
O ×4 at 0.6941 0.1663 0.5981; neighbours 1 Li at 1.87 Å, 3 Cr at 1.94–1.98 Å
O ×4 at 0.2927 0.4968 0.4088; neighbours 3 Cr at 1.87–1.95 Å
O ×4 at 0.6277 0.3249 0.8946; neighbours 2 Cr at 1.96–2.00 Å, 2 Li at 1.99 Å, 1 Fe at 2.04 Å
O ×4 at 0.6375 0.9995 0.8942; neighbours 1 Fe at 1.96 Å, 2 Cr at 1.99 Å, 2 Li at 2.02 Å
Volume 223.3 Å³ per formula unit, formation energy −4571 kJ/mol